## Relaxed crystal structures (computed, ±0.7 kcal/mol per atom)

### Na8MgNi2O8
Space group P1 (No. 1), 19 atoms in the conventional cell
Cell: a = 5.659 Å, b = 5.811 Å, c = 8.718 Å, α = 70.84 °, β = 81.10 °, γ = 68.31 °
Na ×1 at 0.9667 0.3127 0.1751; neighbours 5 O at 2.28–2.46 Å
Na ×1 at 0.4302 0.8567 0.1457; neighbours 5 O at 2.32–2.83 Å
Na ×1 at 0.4510 0.2457 0.3102; neighbours 5 O at 2.26–2.71 Å
Na ×1 at 0.9380 0.7464 0.3092; neighbours 5 O at 2.25–2.52 Å
Na ×1 at 0.9411 0.4299 0.6383; neighbours 5 O at 2.25–2.85 Å
Na ×1 at 0.4472 0.0739 0.7340; neighbours 4 O at 2.30–2.39 Å
Na ×1 at 0.0085 0.6235 0.8467; neighbours 4 O at 2.22–2.36 Å
Na ×1 at 0.4615 0.3831 0.9202; neighbours 5 O at 2.20–2.91 Å
Mg ×1 at 0.8878 0.0557 0.5276; neighbours 4 O at 1.97–2.08 Å
Ni ×1 at 0.4604 0.6898 0.4969; neighbours 4 O at 1.77–1.94 Å
Ni ×1 at 0.9757 0.9933 0.9715; neighbours 4 O at 1.81–1.91 Å
O ×1 at 0.7117 0.0922 0.1153; neighbours 1 Ni at 1.84 Å, 5 Na at 2.20–2.46 Å
O ×1 at 0.1680 0.6450 0.0742; neighbours 1 Ni at 1.89 Å, 6 Na at 2.36–2.71 Å
O ×1 at 0.1936 0.9720 0.3772; neighbours 1 Ni at 1.90 Å, 1 Mg at 2.01 Å, 4 Na at 2.28–2.52 Å
O ×1 at 0.7114 0.4410 0.3988; neighbours 1 Ni at 1.94 Å, 1 Mg at 2.08 Å, 5 Na at 2.39–2.83 Å
O ×1 at 0.2971 0.5193 0.6553; neighbours 1 Ni at 1.77 Å, 4 Na at 2.22–2.40 Å
O ×1 at 0.6708 0.8485 0.5464; neighbours 1 Ni at 1.92 Å, 1 Mg at 1.97 Å, 4 Na at 2.29–2.58 Å
O ×1 at 0.1734 0.1874 0.9457; neighbours 1 Ni at 1.81 Å, 6 Na at 2.26–2.85 Å
O ×1 at 0.8704 0.0531 0.7595; neighbours 1 Ni at 1.91 Å, 1 Mg at 2.00 Å, 4 Na at 2.22–2.91 Å
Volume 251.5 Å³ per formula unit, formation energy -657 kcal/mol

### Na4MgNi4O10
Space group P1 (No. 1), 19 atoms in the conventional cell
Cell: a = 5.362 Å, b = 5.474 Å, c = 7.475 Å, α = 96.92 °, β = 107.52 °, γ = 100.86 °
Na ×1 at 0.1974 0.0806 0.3929; neighbours 6 O at 2.16–2.42 Å
Na ×1 at 0.7237 0.5271 0.3136; neighbours 6 O at 2.18–2.40 Å
Na ×1 at 0.8673 0.4910 0.7060; neighbours 6 O at 2.16–2.58 Å
Na ×1 at 0.1309 0.5476 0.1536; neighbours 6 O at 2.21–2.91 Å
Mg ×1 at 0.4395 0.3583 0.9118; neighbours 5 O at 1.99–2.28 Å
Ni ×1 at 0.3596 0.8594 0.7302; neighbours 4 O at 1.80–1.86 Å
Ni ×1 at 0.9745 0.0131 0.9861; neighbours 5 O at 1.84–2.00 Å
Ni ×1 at 0.7701 0.9910 0.5933; neighbours 6 O at 1.84–1.99 Å
Ni ×1 at 0.5957 0.9938 0.1821; neighbours 6 O at 1.87–2.08 Å
O ×1 at 0.6941 0.8008 0.7759; neighbours 3 Ni at 1.82–1.91 Å, 1 Na at 2.16 Å
O ×1 at 0.5069 0.1564 0.6685; neighbours 2 Ni at 1.84–1.99 Å, 2 Na at 2.16–2.32 Å, 1 Mg at 2.17 Å
O ×1 at 0.7493 0.2307 0.0616; neighbours 2 Ni at 1.87–2.00 Å, 1 Mg at 2.00 Å, 2 Na at 2.28–2.39 Å
O ×1 at 0.8609 0.8237 0.1513; neighbours 2 Ni at 1.87–1.89 Å, 3 Na at 2.23–2.28 Å
O ×1 at 0.0191 0.8043 0.5700; neighbours 2 Ni at 1.80–1.86 Å, 3 Na at 2.24–2.38 Å
O ×1 at 0.0494 0.1910 0.8078; neighbours 2 Ni at 1.84–1.88 Å, 1 Mg at 1.99 Å, 2 Na at 2.16–2.91 Å
O ×1 at 0.8230 0.1912 0.4205; neighbours 2 Ni at 1.84–1.89 Å, 3 Na at 2.18–2.45 Å
O ×1 at 0.3325 0.7290 0.9446; neighbours 2 Ni at 1.86–2.08 Å, 1 Mg at 2.22 Å, 2 Na at 2.36–2.58 Å
O ×1 at 0.4962 0.8085 0.3631; neighbours 2 Ni at 1.90–1.92 Å, 3 Na at 2.20–2.42 Å
O ×1 at 0.3257 0.1962 0.1512; neighbours 2 Ni at 1.91–1.96 Å, 3 Na at 2.24–2.40 Å, 1 Mg at 2.28 Å
Volume 201.8 Å³ per formula unit, formation energy -580 kcal/mol

### Na4MgNi4O10
Space group P1 (No. 1), 19 atoms in the conventional cell
Cell: a = 4.964 Å, b = 6.256 Å, c = 6.948 Å, α = 109.40 °, β = 96.58 °, γ = 104.51 °
Na ×1 at 0.3703 0.2839 0.7516; neighbours 6 O at 2.25–2.37 Å
Na ×1 at 0.5728 0.7170 0.1777; neighbours 6 O at 2.28–2.44 Å
Na ×1 at 0.7854 0.0896 0.5464; neighbours 6 O at 2.27–2.42 Å
Na ×1 at 0.9812 0.5220 0.9878; neighbours 6 O at 2.33–2.51 Å
Mg ×1 at 0.1799 0.4013 0.3628; neighbours 6 O at 2.03–2.09 Å
Ni ×1 at 0.3772 0.8002 0.7634; neighbours 6 O at 1.88–1.92 Å
Ni ×1 at 0.9784 0.0049 0.9619; neighbours 6 O at 1.87–2.08 Å
Ni ×1 at 0.7756 0.6007 0.5691; neighbours 6 O at 1.85–1.95 Å
Ni ×1 at 0.5774 0.2086 0.1624; neighbours 6 O at 1.89–2.07 Å
O ×1 at 0.0694 0.9101 0.6953; neighbours 3 Ni at 1.89–1.95 Å, 2 Na at 2.32–2.36 Å
O ×1 at 0.0819 0.4998 0.6585; neighbours 2 Ni at 1.90 Å, 1 Mg at 2.09 Å, 3 Na at 2.36–2.42 Å
O ×1 at 0.2915 0.8917 0.0315; neighbours 3 Ni at 1.89–1.97 Å, 2 Na at 2.31–2.34 Å
O ×1 at 0.2890 0.3279 0.0803; neighbours 2 Ni at 1.89–2.04 Å, 1 Mg at 2.03 Å, 3 Na at 2.30–2.33 Å
O ×1 at 0.4864 0.7242 0.5044; neighbours 2 Ni at 1.87 Å, 1 Mg at 2.04 Å, 2 Na at 2.30–2.35 Å
O ×1 at 0.6646 0.6741 0.8314; neighbours 3 Ni at 1.88–2.08 Å, 3 Na at 2.35–2.44 Å
O ×1 at 0.5132 0.2997 0.4593; neighbours 2 Ni at 1.85–2.03 Å, 1 Mg at 2.04 Å, 2 Na at 2.25–2.27 Å
O ×1 at 0.6649 0.1002 0.8668; neighbours 3 Ni at 1.90–2.07 Å, 3 Na at 2.30–2.51 Å
O ×1 at 0.8522 0.5265 0.3003; neighbours 2 Ni at 1.88–1.95 Å, 1 Mg at 2.04 Å, 2 Na at 2.30–2.33 Å
O ×1 at 0.8695 0.0808 0.2196; neighbours 2 Ni at 1.87 Å, 1 Mg at 2.04 Å, 2 Na at 2.28–2.34 Å
Volume 192.3 Å³ per formula unit, formation energy -664 kcal/mol